# Lowest-energy products of mixtures of solids, 0 K (calculated, from a machine-learned potential)

Hg2F2 + 2 Na → 2 Hg + 2 NaF   −159 ± 3 kcal/mol
ZnS + Ce2S3: no products of lower energy found
CdS + H2S: no products of lower energy found
EuS + Pb: no products of lower energy found
EuSe + La2Se3: no products of lower energy found
SnF4 + 2 Sr → Sn + 2 SrF2   −291 ± 3 kcal/mol
ReCl4 + 4 Li → Re + 4 LiCl   −310 ± 4 kcal/mol
CF4 + KF: no products of lower energy found